## Mixtures of solids and their lowest-energy products at 0 K (calculated, machine-learned potential)

CoBr2 + SbBr3: no products of lower energy found
EuCl3 + TaCl5: no products of lower energy found
OsTe2 + 2 Sn → Os + 2 SnTe   -15 ± 4 kcal/mol
2 Nb2O5 + 5 Ce → 3 Nb + 2 Ce2O3 + CeNbO4   -421 ± 9 kcal/mol
Bi2Te3 + GeTe: no products of lower energy found
10 K2Te + 5 CrTe3 → K5Te3 + 14 KTe + KCr5Te8   -74 ± 30 kcal/mol


## CoBrO polymorphs (±1.9 kJ/mol)

a) Pbca, 50.3 Å³ per formula unit, relative energy 0.0 kJ/mol; a = 5.338 Å, b = 11.771 Å, c = 6.401 Å
   Co (0.236, 0.497, 0.113): 3 O at 1.86–1.90 Å, 3 Br at 2.45–2.88 Å
   Br (0.956, 0.845, 0.074): 3 Co at 2.45–2.88 Å
   O (0.898, 0.545, 0.146): 3 Co at 1.86–1.90 Å

b) Pbca, 50.5 Å³ per formula unit, relative energy 0.0 kJ/mol; a = 5.329 Å, b = 11.820 Å, c = 6.409 Å
   Co (0.237, 0.503, 0.612): 3 O at 1.86–1.90 Å, 3 Br at 2.45–2.89 Å
   Br (0.956, 0.155, 0.573): 3 Co at 2.45–2.89 Å
   O (0.899, 0.456, 0.646): 3 Co at 1.86–1.90 Å


## Mixtures of solids and their lowest-energy products at 0 K

CoBr2 + ZnBr2: no products of lower energy found
2 Cr2O3 + 3 Na = Cr + 3 NaCrO2   -3.74 ± 0.3 eV
2 TlI3 + 3 Eu = 2 Tl + 3 EuI2   -14.66 ± 0.2 eV
Au2O3 + 3 Eu = EuAu2 + Eu2O3   -18.95 ± 0.16 eV


## Median bond lengths in relaxed crystals

{"bond": "Co–Br", "neighbours": "4", "average length, median (Å)": "2.40", "average length, middle 80% (Å)": "2.40–2.41", "crystals": "5", "example": "K2CoBr4"}
{"bond": "Co–Br", "neighbours": "6", "average length, median (Å)": "2.58", "average length, middle 80% (Å)": "2.58–2.71", "crystals": "6", "example": "RbCoBr3"}